Relaxed crystal structure (calculated, ±0.05 eV per atom)

Ti3Ta
Space group I4/mmm (No. 139), 8 atoms in the conventional cell
Cell: a = 4.124 Å, c = 8.309 Å
Ta ×2 at 0.5000 0.5000 0.5000; neighbours 12 Ti at 2.92 Å, 4 Ta at 4.12 Å
Ti ×4 at 0.0000 0.5000 0.2500; neighbours 8 Ti at 2.92 Å, 4 Ta at 2.93 Å
Ti ×2 at 0.0000 0.0000 0.5000; neighbours 4 Ta at 2.92 Å, 8 Ti at 2.93 Å
Volume 70.6 Å³ per formula unit, formation energy 0.48 eV per formula unit
Same arrangement of atoms: Tb3Pr, TaPd3

---

Relaxed crystal structures (±1.2 kcal/mol per atom)

### C2H2N2O
Space group Pnma (No. 62), 28 atoms in the conventional cell
Cell: a = 8.494 Å, b = 5.077 Å, c = 7.165 Å
H ×4 at 0.4221 0.2500 0.0858; neighbours 1 N at 1.01 Å
H ×4 at 0.4818 0.2500 0.8528; neighbours 1 N at 1.02 Å
C ×4 at 0.2444 0.2500 0.8951; neighbours 1 O at 1.23 Å, 1 N at 1.32 Å, 1 C at 1.48 Å
C ×4 at 0.1310 0.2500 0.0526; neighbours 1 N at 1.15 Å, 1 C at 1.48 Å
N ×4 at 0.3931 0.2500 0.9485; neighbours 2 H at 1.01 Å, 1 C at 1.32 Å
N ×4 at 0.0362 0.2500 0.1680; neighbours 1 C at 1.15 Å
O ×4 at 0.1934 0.2500 0.7350; neighbours 1 C at 1.23 Å
Volume 77.2 Å³ per formula unit, formation energy -35 kcal/mol

### ZrSnS3
Space group Pnma (No. 62), 20 atoms in the conventional cell
Cell: a = 9.198 Å, b = 3.702 Å, c = 13.757 Å
Zr ×4 at 0.6629 0.7500 0.4505; neighbours 6 S at 2.52–2.58 Å
Sn ×4 at 0.9594 0.2500 0.3295; neighbours 4 S at 2.60–3.06 Å
S ×4 at 0.5124 0.7500 0.6082; neighbours 3 Zr at 2.57 Å, 1 Sn at 3.06 Å
S ×4 at 0.8317 0.2500 0.5080; neighbours 2 Zr at 2.54 Å, 1 Sn at 2.72 Å
S ×4 at 0.7269 0.2500 0.7825; neighbours 1 Zr at 2.52 Å, 2 Sn at 2.60 Å
Volume 117.1 Å³ per formula unit, formation energy -147 kcal/mol

### Ni9S10
Space group P-1 (No. 2), 19 atoms in the conventional cell
Cell: a = 5.909 Å, b = 6.274 Å, c = 7.858 Å, α = 101.87 °, β = 111.81 °, γ = 90.31 °
Ni ×2 at 0.0880 0.7184 0.6890; neighbours 6 S at 2.29–2.47 Å
Ni ×2 at 0.1914 0.3992 0.8933; neighbours 6 S at 2.32–2.43 Å
Ni ×2 at 0.4016 0.8055 0.3065; neighbours 6 S at 2.31–2.42 Å
Ni ×1 at 0.5000 0.5000 0.5000; neighbours 6 S at 2.32–2.38 Å
Ni ×2 at 0.6834 0.8986 0.9014; neighbours 6 S at 2.31–2.44 Å
S ×2 at 0.4758 0.5482 0.8007; neighbours 6 Ni at 2.32–2.47 Å
S ×2 at 0.7087 0.8488 0.6067; neighbours 5 Ni at 2.30–2.34 Å
S ×2 at 0.8791 0.3628 0.5988; neighbours 5 Ni at 2.29–2.38 Å
S ×2 at 0.3121 0.0526 0.7974; neighbours 5 Ni at 2.30–2.37 Å
S ×2 at 0.0826 0.7523 0.9976; neighbours 6 Ni at 2.37–2.44 Å
Volume 263.6 Å³ per formula unit, formation energy -190 kcal/mol

### BaRe2Sn
Space group R3m (No. 160), 12 atoms in the conventional cell
Cell: a = 4.342 Å, c = 19.099 Å
Ba ×3 at 0.6667 0.3333 0.0768; neighbours 10 Re at 3.48–4.40 Å, 4 Sn at 3.53–3.89 Å, 6 Ba at 4.34 Å
Re ×3 at 0.0000 0.0000 0.2660; neighbours 3 Re at 2.53 Å, 3 Sn at 2.75 Å, 6 Ba at 3.72–4.40 Å
Re ×3 at 0.6667 0.3333 0.2838; neighbours 3 Re at 2.53 Å, 3 Sn at 2.91 Å, 4 Ba at 3.48–3.95 Å
Sn ×3 at 0.3333 0.6667 0.2067; neighbours 6 Re at 2.75–2.91 Å, 4 Ba at 3.53–3.89 Å
Volume 104.0 Å³ per formula unit, formation energy 24 kcal/mol